Crystal structure (calculated, from a machine-learned potential, ±3 kJ/mol per atom)

### Mn2FeSbO6
Space group R3 (No. 146), 30 atoms in the conventional cell
Cell: a = 5.218 Å, c = 14.276 Å
Mn ×3 at 0.6667 0.3333 0.1935
Mn ×3 at 0.0000 0.0000 0.1364
Fe ×3 at 0.3333 0.6667 0.3167
Sb ×3 at 0.3333 0.6667 0.0126
O ×9 at 0.9856 0.6233 0.0793
O ×9 at 0.6928 0.7112 0.2566
Volume 112.2 Å³ per formula unit, formation energy -1837 kJ/mol
Same arrangement of atoms: MgNiTi2O6

---

Crystal structure (±0.7 kcal/mol per atom)

### Mn2Fe3Si3O12
Space group C2/c (No. 15), 160 atoms in the conventional cell
Cell: a = 11.736 Å, b = 16.377 Å, c = 10.120 Å, β = 125.27 °
Mn ×4; neighbours 6 O at 1.90–2.13 Å
Mn ×4; neighbours 6 O at 1.90–2.11 Å
Mn ×4; neighbours 6 O at 1.92–2.13 Å
Mn ×4; neighbours 6 O at 1.88–2.14 Å
Fe ×4; neighbours 8 O at 2.23–2.38 Å
Fe ×8; neighbours 8 O at 2.18–2.55 Å
Fe ×4; neighbours 8 O at 2.22–2.38 Å
Fe ×8; neighbours 8 O at 2.16–2.53 Å
Si ×8; neighbours 4 O at 1.63 Å
Si ×8; neighbours 4 O at 1.62–1.64 Å
Si ×8; neighbours 4 O at 1.63–1.65 Å
O ×8; neighbours 1 Si at 1.63 Å, 1 Mn at 1.88 Å, 2 Fe at 2.28–2.36 Å
O ×8; neighbours 1 Si at 1.63 Å, 1 Mn at 2.13 Å, 2 Fe at 2.22–2.25 Å
O ×8; neighbours 1 Si at 1.63 Å, 1 Mn at 1.90 Å, 2 Fe at 2.26–2.36 Å
O ×8; neighbours 1 Si at 1.62 Å, 1 Mn at 2.11 Å, 2 Fe at 2.17–2.32 Å
O ×8; neighbours 1 Si at 1.63 Å, 1 Mn at 1.90 Å, 2 Fe at 2.36–2.38 Å
O ×8; neighbours 1 Si at 1.65 Å, 1 Mn at 1.93 Å, 2 Fe at 2.26–2.36 Å
O ×8; neighbours 1 Si at 1.64 Å, 1 Mn at 1.94 Å, 2 Fe at 2.26–2.37 Å
O ×8; neighbours 1 Si at 1.65 Å, 1 Mn at 1.92 Å, 2 Fe at 2.27–2.38 Å
O ×8; neighbours 1 Si at 1.63 Å, 1 Mn at 2.13 Å, 2 Fe at 2.16–2.31 Å
O ×8; neighbours 1 Si at 1.64 Å, 1 Mn at 1.95 Å, 2 Fe at 2.20–2.55 Å
O ×8; neighbours 1 Si at 1.63 Å, 1 Mn at 2.14 Å, 2 Fe at 2.18–2.26 Å
O ×8; neighbours 1 Si at 1.64 Å, 1 Mn at 1.93 Å, 2 Fe at 2.23–2.53 Å
Volume 198.5 Å³ per formula unit, formation energy -1077 kcal/mol